Polymorphs of SnSO4 (calculated, machine-learned potential, ±0.9 kcal/mol)

A) P-1, 84.9 Å³ per formula unit, energy above the lowest 2.9 kcal/mol
   Sn: 5 O at 2.16–2.87 Å
   S: 4 O at 1.46–1.48 Å
   O: 1 S at 1.46 Å, 2 Sn at 2.61–2.87 Å
   O: 1 S at 1.47 Å, 1 Sn at 2.16 Å
   O: 1 S at 1.48 Å, 1 Sn at 2.31 Å
   O: 1 S at 1.48 Å, 1 Sn at 2.21 Å
B) Pnma, 82.4 Å³ per formula unit, energy above the lowest 0.0 kcal/mol
   Sn: 4 O at 2.24–2.84 Å
   S: 4 O at 1.45–1.49 Å
   O: 1 S at 1.45 Å, 1 Sn at 2.84 Å
   O: 1 S at 1.49 Å, 1 Sn at 2.24 Å
   O: 1 S at 1.49 Å, 1 Sn at 2.24 Å

* * *

Polymorphs of SnSe (±0.3 kcal/mol)

1) Fm-3m, 52.9 Å³ per formula unit, relative energy 2.0 kcal/mol; a = 5.958 Å
   Sn (0.500, 0.500, 0.000): 6 Se at 2.98 Å
   Se (0.000, 0.500, 0.000): 6 Sn at 2.98 Å

2) Cm, 58.9 Å³ per formula unit, relative energy 6.4 kcal/mol; a = 19.041 Å, b = 3.940 Å, c = 6.498 Å, β = 104.8 °
   Sn (0.134, 0.000, 0.797): 4 Se at 2.71–3.58 Å
   Sn (0.912, 0.000, 0.295): 5 Se at 2.66–3.35 Å
   Sn (0.928, 0.500, 0.872): 4 Se at 2.70–3.21 Å
   Sn (0.112, 0.500, 0.259): 3 Se at 2.71–2.77 Å
   Se (0.199, 0.000, 0.471): 3 Sn at 2.71 Å
   Se (0.853, 0.000, 0.627): 3 Sn at 2.66–2.70 Å
   Se (0.821, 0.500, 0.094): 4 Sn at 2.73–3.58 Å
   Se (0.042, 0.500, 0.585): 6 Sn at 2.76–3.35 Å

3) Imm2, 53.2 Å³ per formula unit, relative energy 2.0 kcal/mol; a = 4.194 Å, b = 5.961 Å, c = 4.255 Å
   Sn (0.000, 0.000, 0.981): 6 Se at 2.88–3.10 Å
   Se (0.500, 0.000, 0.518): 6 Sn at 2.88–3.10 Å

4) Pnma, 52.6 Å³ per formula unit, relative energy 0.0 kcal/mol; a = 11.423 Å, b = 4.115 Å, c = 4.476 Å
   Sn (0.619, 0.750, 0.893): 6 Se at 2.74–3.44 Å
   Se (0.144, 0.250, 0.016): 6 Sn at 2.74–3.44 Å